# Relaxed crystal structures (calculated, from a machine-learned potential, ±0.07 eV/atom)

NiZrH
Space group Cmcm (No. 63), 12 atoms in the conventional cell
Cell: a = 3.349 Å, b = 10.454 Å, c = 3.906 Å
Zr ×4 at 0.5000 0.8563 0.2500; neighbours 4 H at 2.13–2.16 Å
Ni ×4 at 0.5000 0.5695 0.2500; neighbours 2 Ni at 2.43 Å
H ×4 at 0.0000 0.7311 0.2500; neighbours 4 Zr at 2.13–2.16 Å
Volume 34.2 Å³ per formula unit, formation energy -0.456 eV/atom

---

MnV3O8
Space group P1 (No. 1), 12 atoms in the conventional cell
Cell: a = 5.426 Å, b = 5.446 Å, c = 7.153 Å, α = 89.59 °, β = 89.58 °, γ = 89.54 °
Mn ×1 at 0.5821 0.9238 0.8744; neighbours 4 O at 2.01 Å
V ×1 at 0.0826 0.0712 0.1321; neighbours 4 O at 1.66–1.79 Å
V ×1 at 0.4307 0.4238 0.6181; neighbours 4 O at 1.66–1.79 Å
V ×1 at 0.9297 0.5726 0.3748; neighbours 4 O at 1.76–1.78 Å
O ×1 at 0.3834 0.0326 0.0987; neighbours 1 V at 1.66 Å, 1 Mn at 2.02 Å
O ×1 at 0.4717 0.1245 0.6523; neighbours 1 V at 1.66 Å, 1 Mn at 2.01 Å
O ×1 at 0.0137 0.3856 0.1845; neighbours 2 V at 1.76–1.79 Å
O ×1 at 0.6120 0.5254 0.4258; neighbours 2 V at 1.77 Å
O ×1 at 0.1142 0.4897 0.5671; neighbours 2 V at 1.76–1.79 Å
O ×1 at 0.5135 0.5732 0.8089; neighbours 1 V at 1.66 Å, 1 Mn at 2.01 Å
O ×1 at 0.9804 0.8881 0.3230; neighbours 2 V at 1.77 Å
O ×1 at 0.9345 0.9895 0.9403; neighbours 1 V at 1.66 Å, 1 Mn at 2.01 Å
Volume 211.4 Å³ per formula unit, formation energy -2.250 eV/atom

---

UNiB4
Space group I4/mmm (No. 139), 48 atoms in the conventional cell
Cell: a = 7.464 Å, c = 8.485 Å
U ×4 at 0.0000 0.0000 0.1958; neighbours 16 B at 2.76–2.85 Å, 4 Ni at 3.09 Å, 5 U at 3.32–3.76 Å
U ×4 at 0.0000 0.5000 0.2500; neighbours 16 B at 2.77–2.83 Å, 4 Ni at 2.94 Å, 6 U at 3.76–4.24 Å
Ni ×8 at 0.2733 0.5000 0.0000; neighbours 6 B at 2.07–2.17 Å, 2 Ni at 2.39 Å, 4 U at 2.94–3.09 Å
B ×16 at 0.7758 0.6108 0.5000; neighbours 4 B at 1.65–1.76 Å, 1 Ni at 2.07 Å, 4 U at 2.77–2.83 Å
B ×16 at 0.7680 0.7680 0.6541; neighbours 3 B at 1.67–1.76 Å, 2 Ni at 2.17 Å, 4 U at 2.76–2.85 Å
Volume 59.1 Å³ per formula unit, formation energy -0.552 eV/atom

---

KNa7CrV7O24
Space group P1 (No. 1), 40 atoms in the conventional cell
Cell: a = 7.440 Å, b = 7.573 Å, c = 7.679 Å, α = 90.20 °, β = 90.25 °, γ = 90.24 °
K ×1 at 0.7594 0.2503 0.2475; neighbours 12 O at 2.63–2.84 Å
Na ×1 at 0.7638 0.2498 0.7454; neighbours 11 O at 2.37–2.98 Å
Na ×1 at 0.7506 0.7437 0.7497; neighbours 12 O at 2.33–3.01 Å
Na ×1 at 0.7495 0.7510 0.2255; neighbours 10 O at 2.36–2.91 Å
Na ×1 at 0.2499 0.2462 0.7309; neighbours 10 O at 2.34–2.86 Å
Na ×1 at 0.2488 0.7530 0.7448; neighbours 12 O at 2.51–2.82 Å
Na ×1 at 0.2503 0.2690 0.2539; neighbours 11 O at 2.36–3.02 Å
Na ×1 at 0.2617 0.7462 0.2526; neighbours 10 O at 2.36–2.88 Å
V ×1 at 0.0277 0.4855 0.9731; neighbours 6 O at 1.69–2.28 Å
V ×1 at 0.0200 0.0093 0.4750; neighbours 6 O at 1.69–2.23 Å
V ×1 at 0.9729 0.5254 0.4828; neighbours 6 O at 1.69–2.25 Å
V ×1 at 0.5196 0.9870 0.9719; neighbours 6 O at 1.69–2.23 Å
V ×1 at 0.5152 0.4791 0.0249; neighbours 6 O at 1.70–2.18 Å
V ×1 at 0.5178 0.0181 0.4786; neighbours 6 O at 1.70–2.21 Å
V ×1 at 0.4778 0.5199 0.5312; neighbours 6 O at 1.69–2.25 Å
Cr ×1 at 0.0198 0.9772 0.9810; neighbours 6 O at 1.66–2.22 Å
O ×1 at 0.7438 0.0353 0.9785; neighbours 1 V at 1.71 Å, 1 Cr at 2.10 Å, 3 Na at 2.43–2.87 Å, 1 K at 2.63 Å
O ×1 at 0.7402 0.4800 0.9751; neighbours 2 V at 1.72–2.14 Å, 3 Na at 2.48–2.81 Å, 1 K at 2.73 Å
O ×1 at 0.7415 0.0165 0.5353; neighbours 2 V at 1.72–2.13 Å, 2 Na at 2.39–2.65 Å, 1 K at 2.84 Å
O ×1 at 0.7521 0.4670 0.5237; neighbours 2 V at 1.73–2.08 Å, 2 Na at 2.37–2.72 Å, 1 K at 2.68 Å
O ×1 at 0.2354 0.9757 0.0391; neighbours 1 Cr at 1.66 Å, 1 V at 2.18 Å, 3 Na at 2.40–2.82 Å
O ×1 at 0.2461 0.5468 0.0155; neighbours 2 V at 1.72–2.07 Å, 3 Na at 2.36–2.79 Å
O ×1 at 0.2444 0.9579 0.4892; neighbours 2 V at 1.72–2.08 Å, 4 Na at 2.42–2.97 Å
O ×1 at 0.2522 0.5173 0.4794; neighbours 2 V at 1.72–2.08 Å, 4 Na at 2.46–2.82 Å
O ×1 at 0.0217 0.0191 0.7656; neighbours 1 Cr at 1.69 Å, 1 V at 2.23 Å, 4 Na at 2.43–2.90 Å
O ×1 at 0.0263 0.4756 0.7533; neighbours 2 V at 1.69–2.15 Å, 4 Na at 2.42–2.89 Å
O ×1 at 0.9720 0.9708 0.2629; neighbours 1 V at 1.69 Å, 1 Cr at 2.20 Å, 2 Na at 2.36–2.75 Å, 1 K at 2.65 Å
O ×1 at 0.9782 0.5293 0.2632; neighbours 2 V at 1.69–2.28 Å, 3 Na at 2.41–2.83 Å, 1 K at 2.66 Å
O ×1 at 0.4628 0.0212 0.7613; neighbours 2 V at 1.69–2.21 Å, 4 Na at 2.34–3.01 Å
O ×1 at 0.4697 0.4774 0.7467; neighbours 2 V at 1.69–2.16 Å, 4 Na at 2.39–2.90 Å
O ×1 at 0.5214 0.9741 0.2618; neighbours 2 V at 1.70–2.23 Å, 3 Na at 2.42–3.02 Å, 1 K at 2.74 Å
O ×1 at 0.5203 0.5254 0.2414; neighbours 2 V at 1.70–2.25 Å, 3 Na at 2.41–2.79 Å, 1 K at 2.75 Å
O ×1 at 0.0308 0.2676 0.0243; neighbours 1 V at 1.70 Å, 1 Cr at 2.22 Å, 3 Na at 2.40–2.92 Å, 1 K at 2.66 Å
O ×1 at 0.9619 0.7557 0.9794; neighbours 1 Cr at 1.73 Å, 1 V at 2.11 Å, 3 Na at 2.36–2.80 Å
O ×1 at 0.0276 0.2340 0.4848; neighbours 2 V at 1.70–2.25 Å, 3 Na at 2.45–2.81 Å, 1 K at 2.70 Å
O ×1 at 0.9704 0.7428 0.5350; neighbours 2 V at 1.69–2.10 Å, 3 Na at 2.33–2.88 Å
O ×1 at 0.4631 0.2586 0.0272; neighbours 2 V at 1.71–2.14 Å, 2 Na at 2.36–2.77 Å, 1 K at 2.77 Å
O ×1 at 0.5210 0.7633 0.9775; neighbours 2 V at 1.69–2.18 Å, 4 Na at 2.46–2.87 Å
O ×1 at 0.4714 0.2383 0.4790; neighbours 2 V at 1.70–2.17 Å, 3 Na at 2.39–2.98 Å, 1 K at 2.79 Å
O ×1 at 0.5207 0.7396 0.5318; neighbours 2 V at 1.69–2.15 Å, 4 Na at 2.39–2.91 Å
Volume 432.6 Å³ per formula unit, formation energy -2.266 eV/atom

---

SrH16O10
Space group P1 (No. 1), 54 atoms in the conventional cell
Cell: a = 6.189 Å, b = 6.194 Å, c = 11.171 Å, α = 93.50 °, β = 93.79 °, γ = 90.12 °
Sr ×1 at 0.0198 0.0273 0.4982; neighbours 8 O at 2.59–2.64 Å
Sr ×1 at 0.9590 0.9713 0.0115; neighbours 8 O at 2.52–2.66 Å
H ×1 at 0.9565 0.5713 0.3562; neighbours 1 O at 0.97 Å
H ×1 at 0.7324 0.6292 0.4063; neighbours 1 O at 1.00 Å
H ×1 at 0.2009 0.2668 0.2868; neighbours 1 O at 0.98 Å
H ×1 at 0.2906 0.4000 0.4027; neighbours 1 O at 1.00 Å
H ×1 at 0.3944 0.7373 0.4044; neighbours 1 O at 1.00 Å
H ×1 at 0.4360 0.9629 0.3555; neighbours 1 O at 0.97 Å
H ×1 at 0.7298 0.2062 0.2894; neighbours 1 O at 0.98 Å
H ×1 at 0.6236 0.2952 0.4047; neighbours 1 O at 0.99 Å
H ×1 at 0.0280 0.6774 0.7984; neighbours 1 O at 0.97 Å
H ×1 at 0.2125 0.5758 0.8874; neighbours 1 O at 1.00 Å
H ×1 at 0.9029 0.3949 0.8796; neighbours 1 O at 0.98 Å
H ×1 at 0.6620 0.3357 0.8907; neighbours 1 O at 1.00 Å
H ×1 at 0.5069 0.9173 0.8859; neighbours 1 O at 0.97 Å
H ×1 at 0.5676 0.6783 0.8928; neighbours 1 O at 0.99 Å
H ×1 at 0.2743 0.0247 0.7835; neighbours 1 O at 0.98 Å
H ×1 at 0.3263 0.2214 0.8828; neighbours 1 O at 1.00 Å
H ×1 at 0.1830 0.3367 0.7119; neighbours 1 O at 0.96 Å
H ×1 at 0.3280 0.4339 0.6159; neighbours 1 O at 1.03 Å
H ×1 at 0.0115 0.5953 0.6217; neighbours 1 O at 0.98 Å
H ×1 at 0.7747 0.6705 0.6282; neighbours 1 O at 0.99 Å
H ×1 at 0.6581 0.3214 0.6166; neighbours 1 O at 1.00 Å
H ×1 at 0.7630 0.1914 0.7203; neighbours 1 O at 0.98 Å
H ×1 at 0.4830 0.0196 0.6324; neighbours 1 O at 0.98 Å
H ×1 at 0.4169 0.7792 0.6249; neighbours 1 O at 1.00 Å
H ×1 at 0.9304 0.4293 0.1538; neighbours 1 O at 0.97 Å
H ×1 at 0.6956 0.3688 0.1043; neighbours 1 O at 1.00 Å
H ×1 at 0.2524 0.5974 0.1043; neighbours 1 O at 1.00 Å
H ×1 at 0.1938 0.7318 0.2206; neighbours 1 O at 0.98 Å
H ×1 at 0.4126 0.0369 0.1519; neighbours 1 O at 0.97 Å
H ×1 at 0.3592 0.2635 0.1023; neighbours 1 O at 1.01 Å
H ×1 at 0.7213 0.7886 0.2248; neighbours 1 O at 0.97 Å
H ×1 at 0.5898 0.7081 0.1065; neighbours 1 O at 0.99 Å
O ×1 at 0.5161 0.5268 0.4565; neighbours 1 O at 1.49 Å
O ×1 at 0.4390 0.4513 0.9163; neighbours 1 O at 1.49 Å
O ×1 at 0.5340 0.5455 0.5904; neighbours 1 O at 1.49 Å
O ×1 at 0.4617 0.4713 0.0502; neighbours 1 O at 1.49 Å
O ×1 at 0.8578 0.6918 0.3677; neighbours 2 H at 0.97–1.00 Å, 1 Sr at 2.62 Å
O ×1 at 0.1578 0.3275 0.3642; neighbours 2 H at 0.98–1.00 Å, 1 Sr at 2.63 Å
O ×1 at 0.3202 0.8598 0.3646; neighbours 2 H at 0.97–1.00 Å, 1 Sr at 2.64 Å
O ×1 at 0.6846 0.1617 0.3663; neighbours 2 H at 0.98–0.99 Å, 1 Sr at 2.63 Å
O ×1 at 0.0613 0.6329 0.8798; neighbours 2 H at 0.97–1.00 Å, 1 Sr at 2.59 Å
O ×1 at 0.8058 0.2694 0.8747; neighbours 2 H at 0.98–1.00 Å, 1 Sr at 2.61 Å
O ×1 at 0.6317 0.8233 0.8862; neighbours 2 H at 0.97–0.99 Å, 1 Sr at 2.52 Å
O ×1 at 0.2502 0.0785 0.8655; neighbours 2 H at 0.98–1.00 Å, 1 Sr at 2.62 Å
O ×1 at 0.1809 0.3641 0.6280; neighbours 2 H at 0.96–1.03 Å, 1 Sr at 2.62 Å
O ×1 at 0.9262 0.7241 0.6404; neighbours 2 H at 0.98–0.99 Å, 1 Sr at 2.62 Å
O ×1 at 0.7234 0.1778 0.6336; neighbours 2 H at 0.98–1.00 Å, 1 Sr at 2.59 Å
O ×1 at 0.3557 0.9269 0.6369; neighbours 2 H at 0.98–1.00 Å, 1 Sr at 2.61 Å
O ×1 at 0.8278 0.3090 0.1456; neighbours 2 H at 0.97–1.00 Å, 1 Sr at 2.66 Å
O ×1 at 0.1297 0.6697 0.1440; neighbours 2 H at 0.98–1.00 Å, 1 Sr at 2.63 Å
O ×1 at 0.2944 0.1387 0.1414; neighbours 2 H at 0.97–1.01 Å, 1 Sr at 2.63 Å
O ×1 at 0.6586 0.8380 0.1490; neighbours 2 H at 0.97–0.99 Å, 1 Sr at 2.65 Å
Volume 213.2 Å³ per formula unit, formation energy -1.233 eV/atom

---

GdN3O15
Space group P-1 (No. 2), 38 atoms in the conventional cell
Cell: a = 7.494 Å, b = 7.656 Å, c = 10.126 Å, α = 104.87 °, β = 92.45 °, γ = 100.67 °
Gd ×2 at 0.4980 0.1039 0.8287; neighbours 9 O at 2.32–2.84 Å
N ×2 at 0.2438 0.8040 0.6732; neighbours 3 O at 1.19–1.29 Å
N ×2 at 0.4038 0.6516 0.3311; neighbours 3 O at 1.19–1.29 Å
N ×2 at 0.2487 0.1690 0.0415; neighbours 3 O at 1.19–1.32 Å
O ×2 at 0.3434 0.0378 0.0283; neighbours 1 N at 1.32 Å, 2 Gd at 2.41–2.49 Å
O ×2 at 0.7883 0.0313 0.2855; neighbours 1 N at 1.29 Å, 1 Gd at 2.32 Å
O ×2 at 0.3185 0.6403 0.9409; neighbours 1 O at 1.20 Å, 1 Gd at 2.75 Å
O ×2 at 0.1180 0.8125 0.1806; neighbours 1 O at 1.20 Å, 1 Gd at 2.84 Å
O ×2 at 0.8382 0.3986 0.1072; neighbours 1 O at 1.20 Å
O ×2 at 0.1399 0.1882 0.1241; neighbours 1 N at 1.19 Å
O ×2 at 0.7160 0.7345 0.0409; neighbours 1 N at 1.26 Å, 1 Gd at 2.43 Å
O ×2 at 0.4368 0.6000 0.2041; neighbours 1 N at 1.29 Å, 1 Gd at 2.34 Å
O ×2 at 0.1298 0.6747 0.6121; neighbours 1 N at 1.19 Å
O ×2 at 0.4078 0.7922 0.7065; neighbours 1 N at 1.29 Å, 1 Gd at 2.34 Å
O ×2 at 0.4200 0.8272 0.3787; neighbours 1 N at 1.29 Å, 1 Gd at 2.37 Å
O ×2 at 0.7858 0.8509 0.5752; neighbours 1 O at 1.20 Å
O ×2 at 0.3612 0.5450 0.3971; neighbours 1 N at 1.19 Å
O ×2 at 0.0352 0.7598 0.2672; neighbours 1 O at 1.20 Å
O ×2 at 0.7758 0.7370 0.4667; neighbours 1 O at 1.20 Å
Volume 274.6 Å³ per formula unit, formation energy -0.627 eV/atom